## Mixtures of solids and their lowest-energy products at 0 K (computed)

6 TiO2 + 11 Sr -> 11 SrO + Ti6O   -1431 ± 60 kJ/mol
BaS + WS2: no products of lower energy found
LuBr3 + BiBr3: no products of lower energy found
PdTe2 + BaTe: no products of lower energy found
TiF4 + UF6: no products of lower energy found
MoCl6 + FeCl3: no products of lower energy found

2 IrF3 + 3 Fe → 2 Ir + 3 FeF2   -252 ± 5 kcal/mol
3 Tl2Te3 + 4 Cr → Tl2Te + 4 CrTlTe2   -83 ± 17 kcal/mol
Tc2O7 + HgO: no products of lower energy found
Nd2Se3 + Re: no products of lower energy found
GaCl3 + CaCl2: no products of lower energy found
La2S3 + Cu: no products of lower energy found

TiBr4 + GeBr4: no products of lower energy found
EuSe + Zn: no products of lower energy found
SrS + ReS2: no products of lower energy found
Yb2Se3 + MoSe2: no products of lower energy found
SmN + EuN: no products of lower energy found
4 Tb2Se3 + 3 SnSe2 = 3 SnSe + Tb8Se15   -9 ± 80 kJ/mol
EuI2 + MnI2: no products of lower energy found
EuS + Co: no products of lower energy found
CeF4 + MgF2: no products of lower energy found
KBr + NbBr5: no products of lower energy found

SrI2 + NbI5: no products of lower energy found

CrF3 + La ⟶ Cr + LaF3
Formation energies (kJ/mol): CrF3 -1148; La 0; Cr 0; LaF3 -1725.
ΔE = 1×(0) + 1×(-1725) − 1×(-1148) − 1×(0) = -577 ± 10 kJ/mol

TiTe2 + Os: no products of lower energy found

FeF3 + 3 Li ⟶ Fe + 3 LiF
Formation energies (kJ/mol): FeF3 -997; Li 0; Fe 0; LiF -620.
ΔE = 1×(0) + 3×(-620) − 1×(-997) − 3×(0) = -863 ± 13 kJ/mol

SiI4 + 4 Na ⟶ Si + 4 NaI
Formation energies (kJ/mol): SiI4 -207; Na 0; Si 0; NaI -290.
ΔE = 1×(0) + 4×(-290) − 1×(-207) − 4×(0) = -953 ± 17 kJ/mol

SbF3 + Ti ⟶ Sb + TiF3
Formation energies (kJ/mol): SbF3 -933; Ti 0; Sb 0; TiF3 -1386.
ΔE = 1×(0) + 1×(-1386) − 1×(-933) − 1×(0) = -453 ± 10 kJ/mol

NaF + HgF2: no products of lower energy found

Ta3N5 + 2 Mg3N2 = 3 Mg2TaN3
Formation energies (kcal/mol): Ta3N5 -194.0; Mg3N2 -104.6; Mg2TaN3 -158.3.
ΔE = 3×(-158.3) − 1×(-194.0) − 2×(-104.6) ≈ -72 ± 14 kcal/mol

9 PuSe2 + 9 Ti ⟶ 3 Pu3Se4 + 2 Ti2Se + Ti5Se4
Formation energies (kJ/mol): PuSe2 -488.4; Ti 0.0; Pu3Se4 -1359.0; Ti2Se -275.4; Ti5Se4 -1033.0.
ΔE = 3×(-1359.0) + 2×(-275.4) + 1×(-1033.0) − 9×(-488.4) − 9×(0.0) ≈ -1265 ± 130 kJ/mol

Ta2O5 + WO2: no products of lower energy found

2 PbO + B2O3 ⟶ Pb2B2O5
Formation energies (kJ/mol): PbO -217.4; B2O3 -1294.8; Pb2B2O5 -1789.5.
ΔE = 1×(-1789.5) − 2×(-217.4) − 1×(-1294.8) ≈ -60 ± 14 kJ/mol